## Relaxed crystal structures (computed, from a machine-learned potential, ±3 kJ/mol per atom)

CsSbTe6O6F30
Space group P4_2/n (No. 86), 176 atoms in the conventional cell, origin choice 2
Cell: a = 14.104 Å, c = 14.422 Å
Cs ×4 at 0.7500 0.2500 0.2276; neighbours 10 F at 2.98–3.54 Å
Sb ×4 at 0.5000 0.5000 0.5000; neighbours 6 O at 1.94 Å
Te ×8 at 0.9476 0.5488 0.2355; neighbours 5 F at 1.82–1.84 Å, 1 O at 1.85 Å
Te ×8 at 0.4606 0.7473 0.5345; neighbours 5 F at 1.82–1.85 Å, 1 O at 1.83 Å
Te ×8 at 0.4653 0.2469 0.0502; neighbours 5 F at 1.82–1.84 Å, 1 O at 1.83 Å
O ×8 at 0.5435 0.3808 0.4453; neighbours 1 Te at 1.83 Å, 1 Sb at 1.96 Å
O ×8 at 0.4498 0.4347 0.6081; neighbours 1 Te at 1.85 Å, 1 Sb at 1.94 Å
O ×8 at 0.5155 0.8807 0.9339; neighbours 1 Te at 1.83 Å, 1 Sb at 1.95 Å
F ×8 at 0.7488 0.9224 0.0198; neighbours 1 Te at 1.83 Å
F ×8 at 0.4531 0.0519 0.6383; neighbours 1 Te at 1.82 Å
F ×8 at 0.1615 0.3820 0.7568; neighbours 1 Te at 1.83 Å
F ×8 at 0.2345 0.1312 0.5331; neighbours 1 Te at 1.82 Å
F ×8 at 0.2301 0.5632 0.3681; neighbours 1 Te at 1.84 Å, 1 Cs at 2.99 Å
F ×8 at 0.7349 0.0962 0.0802; neighbours 1 Te at 1.85 Å, 1 Cs at 3.04 Å
F ×8 at 0.3420 0.7556 0.5868; neighbours 1 Te at 1.84 Å, 1 Cs at 2.98 Å
F ×8 at 0.1579 0.9806 0.7347; neighbours 1 Te at 1.84 Å, 1 Cs at 3.54 Å
F ×8 at 0.1183 0.2529 0.1468; neighbours 1 Te at 1.82 Å
F ×8 at 0.4429 0.0203 0.2370; neighbours 1 Te at 1.83 Å
F ×8 at 0.2457 0.5503 0.5456; neighbours 1 Te at 1.83 Å
F ×8 at 0.9508 0.8750 0.9562; neighbours 1 Te at 1.82 Å
F ×8 at 0.0128 0.2691 0.3515; neighbours 1 Te at 1.83 Å
F ×8 at 0.9526 0.3749 0.4828; neighbours 1 Te at 1.82 Å
F ×8 at 0.0620 0.8791 0.2543; neighbours 1 Te at 1.84 Å, 1 Cs at 3.23 Å
Volume 717.1 Å³ per formula unit, formation energy -8525 kJ/mol

CsTi2O3F3
Space group C2 (No. 5), 36 atoms in the conventional cell
Cell: a = 10.150 Å, b = 10.309 Å, c = 7.248 Å, β = 134.26 °
Cs ×2 at 0.0000 0.4976 0.0000; neighbours 8 F at 3.07–3.72 Å, 10 O at 3.35–3.72 Å
Cs ×2 at 0.0000 0.7468 0.5000; neighbours 10 F at 3.08–3.77 Å, 8 O at 3.17–3.72 Å
Ti ×4 at 0.7693 0.3702 0.2495; neighbours 3 O at 1.72–2.09 Å, 3 F at 1.97–2.04 Å
Ti ×4 at 0.0158 0.1130 0.2738; neighbours 3 O at 1.71–2.10 Å, 3 F at 1.97–2.06 Å
O ×4 at 0.1869 0.2543 0.8730; neighbours 2 Ti at 1.72–2.10 Å, 3 Cs at 3.26–3.72 Å
O ×2 at 0.0000 0.0641 0.5000; neighbours 2 Ti at 1.83 Å, 3 Cs at 3.27–3.70 Å
O ×2 at 0.0000 0.4392 0.5000; neighbours 2 Ti at 1.83 Å, 3 Cs at 3.17–3.67 Å
O ×4 at 0.3247 0.5023 0.6449; neighbours 2 Ti at 1.71–2.09 Å, 3 Cs at 3.35–3.72 Å
F ×4 at 0.8019 0.2525 0.4972; neighbours 2 Ti at 1.99 Å, 3 Cs at 3.08–3.72 Å
F ×2 at 0.0000 0.1945 0.0000; neighbours 2 Ti at 2.06 Å, 3 Cs at 3.12–3.68 Å
F ×2 at 0.0000 0.8141 0.0000; neighbours 2 Ti at 2.04 Å, 3 Cs at 3.26–3.69 Å
F ×4 at 0.6989 0.5055 0.0027; neighbours 2 Ti at 1.97 Å, 3 Cs at 3.07–3.77 Å
Volume 135.8 Å³ per formula unit, formation energy -2882 kJ/mol

Cs2TiOF5
Space group P2_1 (No. 4), 18 atoms in the conventional cell
Cell: a = 6.017 Å, b = 7.454 Å, c = 8.123 Å, β = 94.80 °
Cs ×2 at 0.9677 0.7113 0.2536; neighbours 2 O at 2.72–3.15 Å, 9 F at 3.02–3.77 Å
Cs ×2 at 0.6470 0.2395 0.0879; neighbours 3 O at 3.04–3.32 Å, 7 F at 3.13–3.44 Å
Ti ×2 at 0.5056 0.4818 0.5055; neighbours 6 F at 1.81–1.97 Å
O ×2 at 0.8680 0.9019 0.9712; neighbours 5 Cs at 2.72–3.32 Å
F ×2 at 0.2252 0.5299 0.5590; neighbours 1 Ti at 1.81 Å, 3 Cs at 3.10–3.30 Å
F ×2 at 0.2186 0.9137 0.5476; neighbours 1 Ti at 1.82 Å, 3 Cs at 3.02–3.27 Å
F ×2 at 0.5896 0.4381 0.7237; neighbours 1 Ti at 1.83 Å, 4 Cs at 3.13–3.77 Å
F ×2 at 0.4423 0.5491 0.2904; neighbours 1 Ti at 1.83 Å, 4 Cs at 3.09–3.42 Å
F ×2 at 0.5925 0.7346 0.5421; neighbours 2 Ti at 1.96 Å, 2 Cs at 3.39–3.44 Å
Volume 181.5 Å³ per formula unit, formation energy -2483 kJ/mol

CsZnTiOF5
Space group Ima2 (No. 46), 36 atoms in the conventional cell
Cell: a = 7.258 Å, b = 10.383 Å, c = 7.382 Å
Cs ×4 at 0.2500 0.3747 0.4908; neighbours 15 F at 3.08–3.85 Å, 3 O at 3.38–3.71 Å
Ti ×4 at 0.7500 0.2566 0.7256; neighbours 2 O at 1.69–2.15 Å, 4 F at 1.92 Å
Zn ×4 at 0.0000 0.5000 0.0040; neighbours 6 F at 1.97–2.04 Å
O ×4 at 0.7500 0.2996 0.5054; neighbours 2 Ti at 1.69–2.15 Å, 3 Cs at 3.38–3.71 Å
F ×8 at 0.9370 0.3746 0.2082; neighbours 1 Ti at 1.93 Å, 1 Zn at 2.04 Å, 3 Cs at 3.08–3.80 Å
F ×4 at 0.2500 0.0727 0.5066; neighbours 2 Zn at 1.97 Å, 3 Cs at 3.14–3.85 Å
F ×8 at 0.9397 0.3746 0.7999; neighbours 1 Ti at 1.92 Å, 1 Zn at 2.04 Å, 3 Cs at 3.21–3.73 Å
Volume 139.1 Å³ per formula unit, formation energy -2750 kJ/mol

CsVOF3
Space group Pbam (No. 55), 24 atoms in the conventional cell
Cell: a = 8.942 Å, b = 11.596 Å, c = 3.896 Å
Cs ×4 at 0.4958 0.2960 0.5000; neighbours 8 F at 3.01–3.57 Å, 4 O at 3.16–3.64 Å
V ×4 at 0.1793 0.4684 0.0000; neighbours 1 O at 1.60 Å, 5 F at 1.89–2.15 Å
O ×4 at 0.8383 0.9680 0.0000; neighbours 1 V at 1.60 Å, 4 Cs at 3.16–3.64 Å
F ×4 at 0.5443 0.8995 0.0000; neighbours 2 V at 1.95–2.15 Å, 2 Cs at 3.01 Å
F ×4 at 0.6547 0.0446 0.5000; neighbours 2 V at 1.97 Å, 2 Cs at 3.24–3.57 Å
F ×4 at 0.7324 0.1891 0.0000; neighbours 1 V at 1.89 Å, 4 Cs at 3.06–3.13 Å
Volume 101.0 Å³ per formula unit, formation energy -1750 kJ/mol

CsPF6
Space group R-3m (No. 166), 24 atoms in the conventional cell
Cell: a = 5.534 Å, c = 14.705 Å
Cs ×3 at 0.6667 0.3333 0.8333; neighbours 18 F at 3.17–3.87 Å
P ×3 at 0.0000 0.0000 0.0000; neighbours 6 F at 1.61 Å
F ×18 at 0.1369 0.8631 0.9370; neighbours 1 P at 1.61 Å, 3 Cs at 3.17–3.87 Å
Volume 130.0 Å³ per formula unit, formation energy -2356 kJ/mol

CsPbF3
Space group Pm-3m (No. 221), 5 atoms in the conventional cell
Cell: a = 4.790 Å
Cs ×1 at 0.5000 0.5000 0.5000; neighbours 12 F at 3.39 Å
Pb ×1 at 0.0000 0.0000 0.0000; neighbours 6 F at 2.40 Å
F ×3 at 0.0000 0.5000 0.0000; neighbours 2 Pb at 2.40 Å, 4 Cs at 3.39 Å
Volume 109.9 Å³ per formula unit, formation energy -1234 kJ/mol

Cs2RbPbF6
Space group Fm-3m (No. 225), 40 atoms in the conventional cell
Cell: a = 9.644 Å
Cs ×8 at 0.7500 0.7500 0.2500; neighbours 12 F at 3.42 Å
Rb ×4 at 0.0000 0.5000 0.0000; neighbours 6 F at 2.62 Å
Pb ×4 at 0.0000 0.5000 0.5000; neighbours 6 F at 2.20 Å
F ×24 at 0.2718 0.5000 0.0000; neighbours 1 Pb at 2.20 Å, 1 Rb at 2.62 Å, 4 Cs at 3.42 Å
Volume 224.2 Å³ per formula unit, formation energy -2484 kJ/mol